# Crystal structures (computed, ±0.05 eV per atom)

LaSiAs3
Space group P-1 (No. 2), 40 atoms in the conventional cell
Cell: a = 5.942 Å, b = 6.009 Å, c = 26.338 Å, α = 89.80 °, β = 89.96 °, γ = 89.97 °
La ×2 at 0.9985 0.0001 0.9117; neighbours 9 As at 3.10–3.37 Å, 5 La at 4.23–4.65 Å
La ×2 at 0.9978 0.4994 0.5921; neighbours 9 As at 3.07–3.23 Å, 2 Si at 3.91–3.97 Å, 5 La at 4.22–4.85 Å
La ×2 at 0.5020 0.4999 0.0975; neighbours 9 As at 3.04–3.15 Å, 2 Si at 3.85 Å, 5 La at 4.23–5.14 Å
La ×2 at 0.4983 0.9985 0.5916; neighbours 9 As at 3.08–3.24 Å, 2 Si at 3.92–3.96 Å, 5 La at 4.22–4.83 Å
Si ×2 at 0.0819 0.4098 0.7926; neighbours 4 As at 2.31–2.37 Å, 1 La at 3.85 Å
Si ×2 at 0.4169 0.4123 0.2942; neighbours 4 As at 2.29–2.36 Å, 2 La at 3.91 Å
Si ×2 at 0.0832 0.9116 0.7079; neighbours 4 As at 2.31–2.37 Å, 2 La at 3.96 Å
Si ×2 at 0.5839 0.0856 0.7925; neighbours 4 As at 2.31–2.36 Å, 1 La at 3.86 Å
As ×2 at 0.7149 0.7131 0.4997; neighbours 2 As at 2.56 Å, 4 La at 3.22–3.24 Å
As ×2 at 0.9772 0.5379 0.7114; neighbours 3 Si at 2.33–2.36 Å, 1 La at 3.15 Å
As ×2 at 0.4760 0.4585 0.7862; neighbours 3 Si at 2.34–2.37 Å, 1 La at 3.08 Å
As ×2 at 0.9780 0.0353 0.7901; neighbours 3 Si at 2.34–2.37 Å, 1 La at 3.21 Å
As ×2 at 0.5047 0.0037 0.1245; neighbours 1 Si at 2.31 Å, 4 La at 3.06–3.14 Å
As ×2 at 0.5049 0.5058 0.3761; neighbours 1 Si at 2.29 Å, 4 La at 3.07–3.14 Å
As ×2 at 0.7153 0.7111 0.9998; neighbours 2 As at 2.55 Å, 4 La at 3.13–3.37 Å
As ×2 at 0.2867 0.7132 0.9997; neighbours 2 As at 2.55 Å, 4 La at 3.13–3.36 Å
As ×2 at 0.0044 0.4954 0.1247; neighbours 1 Si at 2.31 Å, 4 La at 3.04–3.18 Å
As ×2 at 0.9951 0.0033 0.6249; neighbours 1 Si at 2.31 Å, 4 La at 3.08–3.15 Å
As ×2 at 0.4773 0.9612 0.7112; neighbours 3 Si at 2.34–2.36 Å, 1 La at 3.16 Å
As ×2 at 0.7167 0.2853 0.5001; neighbours 2 As at 2.56 Å, 4 La at 3.22 Å
Volume 117.5 Å³ per formula unit, formation energy -3.77 eV per formula unit

LaAsTe
Space group Pnma (No. 62), 12 atoms in the conventional cell
Cell: a = 7.851 Å, b = 4.146 Å, c = 10.270 Å
La ×4 at 0.2233 0.2500 0.1565; neighbours 4 As at 3.12–3.30 Å, 5 Te at 3.22–3.31 Å, 4 La at 4.15–4.37 Å
Te ×4 at 0.5926 0.2500 0.6496; neighbours 5 La at 3.22–3.31 Å
As ×4 at 0.9106 0.7500 0.5384; neighbours 2 As at 2.63 Å, 4 La at 3.12–3.30 Å
Volume 83.6 Å³ per formula unit, formation energy -4.49 eV per formula unit

LaZn3As3
Space group Pnma (No. 62), 28 atoms in the conventional cell
Cell: a = 12.532 Å, b = 4.093 Å, c = 11.529 Å
La ×4 at 0.3362 0.2500 0.9418; neighbours 7 As at 3.04–3.20 Å, 7 Zn at 3.40–3.97 Å, 4 La at 4.09–4.78 Å
Zn ×4 at 0.4473 0.2500 0.2356; neighbours 4 As at 2.50–2.54 Å, 1 Zn at 3.01 Å, 3 La at 3.66–3.97 Å
Zn ×4 at 0.2764 0.2500 0.6544; neighbours 4 As at 2.46–2.74 Å, 3 La at 3.40–3.49 Å
Zn ×4 at 0.0670 0.2500 0.0382; neighbours 4 As at 2.53–2.61 Å, 3 Zn at 2.79–3.01 Å, 1 La at 3.55 Å
As ×4 at 0.3604 0.2500 0.4347; neighbours 5 Zn at 2.54–2.74 Å, 2 La at 3.20 Å
As ×4 at 0.1468 0.2500 0.2394; neighbours 4 Zn at 2.46–2.53 Å, 2 La at 3.11 Å
As ×4 at 0.0828 0.2500 0.6161; neighbours 3 Zn at 2.47–2.50 Å, 3 La at 3.04–3.16 Å
Volume 147.8 Å³ per formula unit, formation energy -4.93 eV per formula unit

Li27As10
Space group C2/m (No. 12), 74 atoms in the conventional cell
Cell: a = 7.374 Å, b = 21.495 Å, c = 7.378 Å, β = 108.77 °
Li ×8 at 0.6135 0.2016 0.3481; neighbours 4 As at 2.56–2.70 Å, 7 Li at 2.65–3.20 Å
Li ×4 at 0.0000 0.1952 0.5000; neighbours 8 Li at 2.65–2.73 Å, 4 As at 2.85–2.94 Å
Li ×8 at 0.1396 0.2060 0.8873; neighbours 4 As at 2.66–2.69 Å, 7 Li at 2.69–3.03 Å
Li ×8 at 0.6187 0.4093 0.3834; neighbours 4 As at 2.57–2.67 Å, 6 Li at 2.65–2.82 Å
Li ×4 at 0.6478 0.0000 0.3841; neighbours 4 As at 2.61–2.68 Å, 7 Li at 2.69–3.17 Å
Li ×4 at 0.0000 0.3966 0.5000; neighbours 8 Li at 2.65–2.73 Å, 4 As at 2.89–3.02 Å
Li ×8 at 0.1159 0.3928 0.8832; neighbours 4 As at 2.56–2.72 Å, 6 Li at 2.68–2.94 Å
Li ×4 at 0.1140 0.0000 0.8526; neighbours 4 As at 2.59–2.69 Å, 7 Li at 2.70–3.15 Å
Li ×4 at 0.5000 0.3971 0.0000; neighbours 8 Li at 2.68–2.71 Å, 4 As at 2.95–2.97 Å
Li ×2 at 0.0000 0.5000 0.0000; neighbours 8 Li at 2.69 Å, 6 As at 2.83–3.06 Å
As ×8 at 0.2418 0.1951 0.2658; neighbours 11 Li at 2.56–2.95 Å
As ×8 at 0.2529 0.3988 0.2489; neighbours 12 Li at 2.56–3.06 Å
As ×4 at 0.2646 0.0000 0.2372; neighbours 9 Li at 2.62–2.83 Å
Volume 553.6 Å³ per formula unit, formation energy -27.79 eV per formula unit

LiAs3
Space group P1 (No. 1), 8 atoms in the conventional cell
Cell: a = 3.584 Å, b = 4.431 Å, c = 10.328 Å, α = 99.22 °, β = 90.13 °, γ = 90.00 °
Li ×1 at 0.6201 0.0411 0.8835; neighbours 6 As at 2.64–2.89 Å, 2 Li at 3.14 Å
Li ×1 at 0.1212 0.0126 0.1308; neighbours 6 As at 2.68–2.96 Å, 2 Li at 3.14 Å
As ×1 at 0.6276 0.8665 0.3760; neighbours 3 As at 2.46–2.55 Å
As ×1 at 0.6295 0.0865 0.6199; neighbours 3 As at 2.45–2.55 Å, 1 Li at 2.76 Å
As ×1 at 0.1218 0.5590 0.9253; neighbours 2 As at 2.49 Å, 5 Li at 2.68–2.89 Å
As ×1 at 0.6228 0.4906 0.0854; neighbours 2 As at 2.49 Å, 5 Li at 2.64–2.91 Å
As ×1 at 0.1294 0.4606 0.6100; neighbours 3 As at 2.45–2.51 Å
As ×1 at 0.1276 0.4832 0.3691; neighbours 3 As at 2.46–2.51 Å, 1 Li at 2.96 Å
Volume 81.0 Å³ per formula unit, formation energy -0.92 eV per formula unit

LiAs
Space group P2_1/c (No. 14), 16 atoms in the conventional cell
Cell: a = 5.769 Å, b = 5.190 Å, c = 10.602 Å, β = 117.92 °
Li ×4 at 0.7725 0.8366 0.9524; neighbours 6 As at 2.64–2.88 Å, 2 Li at 2.88–3.03 Å
Li ×4 at 0.7665 0.0926 0.6721; neighbours 6 As at 2.63–2.88 Å, 1 Li at 3.03 Å
As ×4 at 0.7126 0.3370 0.9010; neighbours 2 As at 2.46 Å, 6 Li at 2.64–2.88 Å
As ×4 at 0.6986 0.5861 0.6999; neighbours 2 As at 2.46 Å, 6 Li at 2.63–2.88 Å
Volume 35.1 Å³ per formula unit, formation energy -1.11 eV per formula unit

* * *

# Crystal structures (±1.2 kcal/mol per atom)

### LiMgAs
Space group F-43m (No. 216), 12 atoms in the conventional cell
Cell: a = 6.140 Å
Li ×4 at 0.0000 0.0000 0.0000; neighbours 4 As at 2.66 Å, 6 Mg at 3.07 Å
Mg ×4 at 0.5000 0.0000 0.0000; neighbours 4 As at 2.66 Å, 6 Li at 3.07 Å
As ×4 at 0.2500 0.2500 0.7500; neighbours 4 Li at 2.66 Å, 4 Mg at 2.66 Å
Volume 57.9 Å³ per formula unit, formation energy -62 kcal/mol
Same arrangement of atoms: MnIrAl, NbCoSn, MnPtSn, NbPtAl

### LiMgAsO4
Space group Pnma (No. 62), 28 atoms in the conventional cell
Cell: a = 10.369 Å, b = 5.937 Å, c = 4.845 Å
Li ×4 at 0.0000 0.5000 0.5000; neighbours 6 O at 2.10–2.23 Å
Mg ×4 at 0.7254 0.2500 0.5080; neighbours 6 O at 2.04–2.19 Å
As ×4 at 0.5941 0.7500 0.5676; neighbours 4 O at 1.67–1.69 Å
O ×8 at 0.3298 0.0313 0.2778; neighbours 1 As at 1.69 Å, 2 Mg at 2.05–2.19 Å, 1 Li at 2.23 Å
O ×4 at 0.0977 0.7500 0.2763; neighbours 1 As at 1.67 Å, 2 Li at 2.10 Å, 1 Mg at 2.11 Å
O ×4 at 0.5550 0.2500 0.2964; neighbours 1 As at 1.68 Å, 1 Mg at 2.04 Å, 2 Li at 2.14 Å
Volume 74.6 Å³ per formula unit, formation energy -375 kcal/mol

### Li3MnAs2
Space group P-4m2 (No. 115), 6 atoms in the conventional cell
Cell: a = 4.210 Å, c = 5.992 Å
Li ×1 at 0.0000 0.0000 0.5000; neighbours 4 As at 2.63 Å, 6 Li at 2.98–3.00 Å
Li ×1 at 0.5000 0.5000 0.5000; neighbours 4 As at 2.63 Å, 4 Li at 2.98 Å, 2 Mn at 3.00 Å
Li ×1 at 0.0000 0.0000 0.0000; neighbours 4 As at 2.54 Å, 4 Mn at 2.98 Å, 2 Li at 3.00 Å
Mn ×1 at 0.5000 0.5000 0.0000; neighbours 4 As at 2.54 Å, 6 Li at 2.98–3.00 Å
As ×2 at 0.5000 0.0000 0.7625; neighbours 6 Li at 2.54–2.63 Å, 2 Mn at 2.54 Å
Volume 106.2 Å³ per formula unit, formation energy -86 kcal/mol

### Li3MnAs2
Space group P4_2/nmc (No. 137), 12 atoms in the conventional cell, origin choice 2
Cell: a = 4.214 Å, c = 11.951 Å
Li ×4 at 0.7500 0.2500 0.5033; neighbours 4 As at 2.60–2.65 Å, 5 Li at 2.95–2.98 Å, 1 Mn at 3.03 Å
Li ×2 at 0.2500 0.7500 0.2500; neighbours 4 As at 2.54 Å, 2 Li at 2.95 Å, 4 Mn at 2.98 Å
Mn ×2 at 0.2500 0.7500 0.7500; neighbours 4 As at 2.54 Å, 6 Li at 2.98–3.03 Å
As ×4 at 0.2500 0.2500 0.8688; neighbours 6 Li at 2.54–2.65 Å, 2 Mn at 2.54 Å
Volume 106.1 Å³ per formula unit, formation energy -86 kcal/mol
Same arrangement of atoms: Li3MnP2

### LiMnAs2
Space group P4/mmm (No. 123), 4 atoms in the conventional cell
Cell: a = 2.846 Å, c = 9.675 Å
Li ×1 at 0.5000 0.5000 0.0000; neighbours 2 As at 2.40 Å, 4 Li at 2.85 Å
Mn ×1 at 0.5000 0.5000 0.5000; neighbours 2 As at 2.44 Å, 4 Mn at 2.85 Å
As ×2 at 0.5000 0.5000 0.2479; neighbours 1 Li at 2.40 Å, 1 Mn at 2.44 Å, 4 As at 2.85 Å
Volume 78.4 Å³ per formula unit, formation energy 11 kcal/mol

### Li7MnAs4
Space group P-42m (No. 111), 12 atoms in the conventional cell
Cell: a = 6.116 Å, c = 5.999 Å
Li ×2 at 0.0000 0.0000 0.7798; neighbours 2 As at 2.42 Å, 1 Li at 2.64 Å
Li ×2 at 0.5000 0.0000 0.5000; neighbours 4 As at 2.71 Å, 4 Li at 3.00–3.06 Å
Li ×2 at 0.5000 0.0000 0.0000; neighbours 4 As at 2.58 Å, 2 Li at 3.00 Å, 2 Mn at 3.06 Å
Li ×1 at 0.5000 0.5000 0.5000; neighbours 4 As at 2.50 Å, 2 Mn at 3.00 Å, 4 Li at 3.06 Å
Mn ×1 at 0.5000 0.5000 0.0000; neighbours 4 As at 2.35 Å, 6 Li at 3.00–3.06 Å
As ×4 at 0.7200 0.2800 0.7695; neighbours 1 Mn at 2.35 Å, 6 Li at 2.42–2.71 Å
Volume 224.4 Å³ per formula unit, formation energy -148 kcal/mol

### LiMnAs
Space group F-43m (No. 216), 12 atoms in the conventional cell
Cell: a = 6.052 Å
Li ×4 at 0.0000 0.5000 0.0000; neighbours 4 As at 2.62 Å, 6 Mn at 3.03 Å
Mn ×4 at 0.0000 0.0000 0.0000; neighbours 4 As at 2.62 Å, 6 Li at 3.03 Å
As ×4 at 0.7500 0.7500 0.2500; neighbours 4 Mn at 2.62 Å, 4 Li at 2.62 Å
Volume 55.4 Å³ per formula unit, formation energy -44 kcal/mol
Same arrangement of atoms: CoTlBi, HfPtSn, ScRhTe, IrCuTl

### Li19Mn9As12
Space group Pmm2 (No. 25), 40 atoms in the conventional cell
Cell: a = 4.231 Å, b = 4.246 Å, c = 37.324 Å
Li ×1 at 0.5000 0.0000 0.9175; neighbours 4 As at 2.62–2.67 Å, 4 Li at 3.00 Å, 2 Mn at 3.04 Å
Li ×1 at 0.5000 0.0000 0.7465; neighbours 4 As at 2.54–2.74 Å, 6 Li at 2.64–3.00 Å, 2 Mn at 2.92–3.35 Å
Li ×1 at 0.5000 0.0000 0.5862; neighbours 4 As at 2.63–2.65 Å, 4 Li at 3.00 Å, 2 Mn at 3.03–3.06 Å
Li ×1 at 0.5000 0.0000 0.4078; neighbours 4 As at 2.41–2.97 Å, 7 Li at 2.62–3.00 Å
Li ×1 at 0.5000 0.0000 0.2479; neighbours 4 As at 2.65–2.66 Å, 6 Li at 2.72–3.00 Å, 1 Mn at 2.92 Å
Li ×1 at 0.5000 0.0000 0.0797; neighbours 4 As at 2.61–2.68 Å, 6 Li at 2.73–3.00 Å, 2 Mn at 3.01–3.36 Å
Li ×1 at 0.5000 0.0000 0.3374; neighbours 4 As at 2.60–2.73 Å, 7 Li at 2.63–3.00 Å
Li ×1 at 0.0000 0.5000 0.3373; neighbours 4 As at 2.59–2.73 Å, 7 Li at 2.63–3.00 Å
Li ×1 at 0.0000 0.5000 0.1703; neighbours 4 As at 2.49–2.75 Å, 3 Li at 2.69–2.85 Å, 4 Mn at 3.00 Å
Li ×1 at 0.0000 0.5000 0.9176; neighbours 4 As at 2.62–2.66 Å, 4 Li at 3.00 Å, 2 Mn at 3.03 Å
Li ×1 at 0.0000 0.5000 0.5862; neighbours 4 As at 2.63–2.66 Å, 4 Li at 3.00 Å, 2 Mn at 3.04–3.05 Å
Li ×1 at 0.0000 0.5000 0.7465; neighbours 4 As at 2.54–2.74 Å, 6 Li at 2.63–3.00 Å, 2 Mn at 2.93–3.34 Å
Li ×1 at 0.0000 0.5000 0.4079; neighbours 4 As at 2.40–2.97 Å, 7 Li at 2.61–3.00 Å
Li ×1 at 0.0000 0.5000 0.2467; neighbours 4 As at 2.61–2.70 Å, 7 Li at 2.74–3.00 Å
Li ×1 at 0.0000 0.5000 0.0799; neighbours 4 As at 2.61–2.68 Å, 6 Li at 2.72–3.00 Å, 1 Mn at 3.02 Å
Li ×1 at 0.5000 0.5000 0.7886; neighbours 4 Li at 2.63 Å, 4 Mn at 2.76 Å, 5 As at 2.97–3.00 Å
Li ×1 at 0.5000 0.5000 0.4490; neighbours 4 Li at 2.61 Å, 5 As at 2.67–3.05 Å, 4 Mn at 2.97 Å
Li ×1 at 0.5000 0.5000 0.2935; neighbours 8 Li at 2.67–2.74 Å, 4 As at 3.00 Å
Li ×1 at 0.5000 0.5000 0.1257; neighbours 2 Mn at 2.68 Å, 6 Li at 2.69–2.73 Å, 5 As at 2.98 Å
Mn ×1 at 0.5000 0.0000 0.9990; neighbours 4 As at 2.59 Å, 4 Mn at 3.00 Å, 2 Li at 3.01–3.04 Å
Mn ×1 at 0.5000 0.0000 0.8362; neighbours 4 As at 2.55–2.66 Å, 4 Li at 2.77–3.35 Å, 4 Mn at 3.00 Å
Mn ×1 at 0.5000 0.0000 0.6682; neighbours 4 As at 2.57–2.61 Å, 2 Li at 2.92–3.06 Å, 4 Mn at 3.00 Å
Mn ×1 at 0.5000 0.0000 0.5049; neighbours 4 As at 2.58–2.62 Å, 3 Li at 2.98–3.03 Å, 4 Mn at 3.00 Å
Mn ×1 at 0.5000 0.0000 0.1698; neighbours 4 As at 2.51–2.73 Å, 8 Li at 2.68–3.36 Å
Mn ×1 at 0.0000 0.5000 0.9989; neighbours 4 As at 2.59 Å, 4 Mn at 3.00 Å, 2 Li at 3.02 Å
Mn ×1 at 0.0000 0.5000 0.8361; neighbours 4 As at 2.55–2.66 Å, 4 Li at 2.76–3.34 Å, 4 Mn at 3.00 Å
Mn ×1 at 0.0000 0.5000 0.6680; neighbours 4 As at 2.57–2.61 Å, 2 Li at 2.93–3.05 Å, 4 Mn at 3.00 Å
Mn ×1 at 0.0000 0.5000 0.5048; neighbours 4 As at 2.58–2.62 Å, 3 Li at 2.97–3.04 Å, 4 Mn at 3.00 Å
As ×1 at 0.0000 0.0000 0.9589; neighbours 4 Mn at 2.59 Å, 4 Li at 2.62 Å
As ×1 at 0.0000 0.0000 0.7930; neighbours 4 Mn at 2.66 Å, 8 Li at 2.74–3.00 Å
As ×1 at 0.0000 0.0000 0.6290; neighbours 4 Mn at 2.57 Å, 4 Li at 2.65 Å
As ×1 at 0.0000 0.0000 0.4635; neighbours 4 Mn at 2.62 Å, 8 Li at 2.97–3.05 Å
As ×1 at 0.0000 0.0000 0.2913; neighbours 12 Li at 2.66–3.00 Å
As ×1 at 0.0000 0.0000 0.1236; neighbours 10 Li at 2.68–3.00 Å, 2 Mn at 2.73 Å
As ×1 at 0.5000 0.5000 0.8742; neighbours 4 Mn at 2.55 Å, 4 Li at 2.66 Å
As ×1 at 0.5000 0.5000 0.7090; neighbours 5 Li at 2.54–2.97 Å, 4 Mn at 2.61 Å
As ×1 at 0.5000 0.5000 0.5444; neighbours 4 Mn at 2.58 Å, 4 Li at 2.63 Å
As ×1 at 0.5000 0.5000 0.3774; neighbours 9 Li at 2.40–2.67 Å
As ×1 at 0.5000 0.5000 0.2057; neighbours 7 Li at 2.49–2.98 Å, 2 Mn at 2.51 Å
As ×1 at 0.5000 0.5000 0.0388; neighbours 4 Mn at 2.59 Å, 4 Li at 2.61 Å
Volume 670.4 Å³ per formula unit, formation energy -601 kcal/mol